## SnPSe3 polymorphs (calculated, ±7 meV/atom)

1) Pc, 126.6 Å³ per formula unit, relative energy 0 meV/atom; a = 6.814 Å, b = 7.671 Å, c = 11.732 Å, β = 124.4 °
   Sn: 7 Se at 2.86–3.52 Å
   P: 3 Se at 2.18–2.20 Å, 1 P at 2.23 Å
   Se: 1 P at 2.18–2.20 Å, 2 to 3 Sn at 2.86–3.52 Å

2) P2_1/c, 139.3 Å³ per formula unit, relative energy 135 meV/atom; a = 6.753 Å, b = 7.481 Å, c = 12.484 Å, β = 118.0 °
   Sn: 5 Se at 2.67–3.26 Å
   P: 1 P at 2.21 Å, 2 Se at 2.26–2.28 Å
   Se: 0 to 1 Se at 2.37 Å, 1 to 2 Sn at 2.67–3.26 Å, 0 to 1 P at 2.26–2.28 Å

3) P2_1/c, 125.5 Å³ per formula unit, relative energy 2 meV/atom; a = 6.806 Å, b = 7.612 Å, c = 11.732 Å, β = 124.3 °
   Sn: 8 Se at 2.88–3.60 Å
   P: 3 Se at 2.18–2.21 Å, 1 P at 2.22 Å
   Se: 1 P at 2.18–2.21 Å, 2 to 3 Sn at 2.88–3.60 Å

* * *

## SnPbTe2 polymorphs (±3 kJ/mol)

a) R-3m, 128.3 Å³ per formula unit, energy above the lowest 0.0 kJ/mol
   Sn: 6 Te at 3.14 Å
   Te: 3 Sn at 3.14 Å, 3 Pb at 3.22 Å
   Pb: 6 Te at 3.22 Å

b) P4/mmm, 128.6 Å³ per formula unit, energy above the lowest 1.9 kJ/mol
   Sn: 6 Te at 3.18 Å
   Te: 2 Pb at 3.18 Å, 4 Sn at 3.18 Å
   Te: 2 Sn at 3.18 Å, 4 Pb at 3.18 Å
   Pb: 6 Te at 3.18 Å

* * *

## SnS polymorphs (±0.3 kcal/mol)

1) Cmcm, 46.6 Å³ per formula unit, energy above the lowest 1.0 kcal/mol; a = 4.041 Å, b = 11.377 Å, c = 4.051 Å
   Sn (0.000, 0.375, 0.250): 5 S at 2.57–2.88 Å
   S (0.000, 0.150, 0.250): 5 Sn at 2.57–2.88 Å
2) Pnma, 47.8 Å³ per formula unit, energy above the lowest 0.0 kcal/mol; a = 11.121 Å, b = 3.945 Å, c = 4.355 Å
   Sn (0.119, 0.250, 0.378): 6 S at 2.62–3.36 Å
   S (0.852, 0.250, 0.019): 6 Sn at 2.62–3.36 Å
3) F-43m, 65.9 Å³ per formula unit, energy above the lowest 21.3 kcal/mol; a = 6.413 Å
   Sn (0.750, 0.750, 0.750): 4 S at 2.78 Å
   S (0.000, 0.000, 0.000): 4 Sn at 2.78 Å

* * *

## SnS16I4 polymorphs (±3 kcal/mol)

A) P1, 632.4 Å³ per formula unit, energy above the lowest 46.2 kcal/mol
   Sn: 4 I at 2.66–2.68 Å
   S: 1 to 3 S at 1.92–2.30 Å
   I: 1 Sn at 2.66–2.68 Å
B) P1, 645.4 Å³ per formula unit, energy above the lowest 24.0 kcal/mol
   Sn: 4 I at 2.65–2.68 Å
   S: 2 S at 1.99–2.20 Å
   I: 1 Sn at 2.65–2.68 Å
C) Fdd2, 619.7 Å³ per formula unit, energy above the lowest 0.0 kcal/mol
   Sn: 4 I at 2.67 Å
   S: 2 S at 2.06 Å
   I: 1 Sn at 2.67 Å